Relaxed crystal structure (calculated, from a machine-learned potential, ±0.03 eV/atom)

LiCr2O4
Space group P2/c (No. 13), 28 atoms in the conventional cell
Cell: a = 5.717 Å, b = 5.719 Å, c = 10.057 Å, β = 124.15 °
Li ×4; neighbours 4 O at 1.93–1.95 Å
Cr ×2; neighbours 6 O at 1.97 Å
Cr ×2; neighbours 6 O at 1.89–1.97 Å
Cr ×2; neighbours 6 O at 1.89–1.95 Å
Cr ×2; neighbours 6 O at 1.97 Å
O ×4; neighbours 3 Cr at 1.89–1.98 Å, 1 Li at 1.95 Å
O ×4; neighbours 3 Cr at 1.91–1.98 Å, 1 Li at 1.95 Å
O ×4; neighbours 3 Cr at 1.91–1.97 Å, 1 Li at 1.94 Å
O ×4; neighbours 3 Cr at 1.89–1.97 Å, 1 Li at 1.93 Å
Volume 68.0 Å³ per formula unit, formation energy -2.241 eV/atom